Crystal structures (computed, ±0.05 eV per atom)

NiH15IO12
Space group Pc (No. 7), 58 atoms in the conventional cell
Cell: a = 5.934 Å, b = 10.839 Å, c = 10.193 Å, β = 124.54 °
Ni ×2 at 0.4007 0.8220 0.6476; neighbours 5 O at 1.71–2.06 Å
H ×2 at 0.9122 0.8648 0.9781; neighbours 1 O at 1.01 Å
H ×2 at 0.9597 0.8747 0.3845; neighbours 1 O at 0.99 Å
H ×2 at 0.6449 0.0136 0.3163; neighbours 1 O at 0.98 Å
H ×2 at 0.8956 0.5993 0.2791; neighbours 1 O at 0.99 Å
H ×2 at 0.1327 0.9980 0.1764; neighbours 1 O at 0.98 Å
H ×2 at 0.0452 0.5881 0.4630; neighbours 1 O at 0.96 Å
H ×2 at 0.6207 0.8162 0.4048; neighbours 1 O at 0.98 Å
H ×2 at 0.3548 0.5368 0.4011; neighbours 1 O at 0.97 Å
H ×2 at 0.0608 0.6124 0.8821; neighbours 1 O at 0.98 Å
H ×2 at 0.1964 0.0252 0.9450; neighbours 1 O at 0.99 Å
H ×2 at 0.8331 0.7551 0.6866; neighbours 1 O at 0.98 Å
H ×2 at 0.7983 0.7499 0.1053; neighbours 1 O at 0.98 Å
H ×2 at 0.6135 0.4572 0.4909; neighbours 1 O at 0.97 Å
H ×2 at 0.6250 0.6645 0.5489; neighbours 1 O at 0.99 Å
H ×2 at 0.2398 0.0996 0.3127; neighbours 1 O at 0.99 Å
I ×2 at 0.3602 0.7606 0.1036; neighbours 5 O at 1.79–2.08 Å
O ×2 at 0.0277 0.5491 0.3727; neighbours 2 H at 0.96–0.99 Å
O ×2 at 0.1565 0.8857 0.4292; neighbours 2 H at 0.99 Å, 1 Ni at 1.97 Å
O ×2 at 0.1590 0.0871 0.1985; neighbours 2 H at 0.98 Å, 1 Ni at 2.03 Å
O ×2 at 0.5489 0.5386 0.4437; neighbours 2 H at 0.97 Å
O ×2 at 0.6510 0.7514 0.5862; neighbours 2 H at 0.98 Å, 1 Ni at 2.06 Å
O ×2 at 0.0523 0.8442 0.0942; neighbours 1 H at 1.01 Å, 1 I at 1.99 Å
O ×2 at 0.1027 0.7000 0.8820; neighbours 1 H at 0.98 Å, 1 I at 1.99 Å
O ×2 at 0.4010 0.1059 0.5153; neighbours 1 I at 1.79 Å
O ×2 at 0.6277 0.8502 0.3183; neighbours 1 H at 0.98 Å, 1 I at 2.08 Å
O ×2 at 0.7038 0.0943 0.3035; neighbours 1 H at 0.98 Å, 1 Ni at 1.83 Å
O ×2 at 0.3062 0.6800 0.6748; neighbours 1 Ni at 1.71 Å
O ×2 at 0.6911 0.6865 0.1153; neighbours 1 H at 0.98 Å, 1 I at 2.06 Å
Volume 270.0 Å³ per formula unit, formation energy -25.23 eV per formula unit

---

Cs3SbS4
Space group Pnma (No. 62), 32 atoms in the conventional cell
Cell: a = 9.832 Å, b = 11.509 Å, c = 9.953 Å
Cs ×4 at 0.3511 0.7500 0.4135; neighbours 7 S at 3.36–4.03 Å
Cs ×8 at 0.5481 0.9592 0.7969; neighbours 7 S at 3.47–3.73 Å
Sb ×4 at 0.2751 0.7500 0.9804; neighbours 4 S at 2.32 Å
S ×4 at 0.2993 0.7500 0.7476; neighbours 1 Sb at 2.33 Å, 5 Cs at 3.36–3.48 Å
S ×4 at 0.4918 0.7500 0.0773; neighbours 1 Sb at 2.34 Å, 6 Cs at 3.53–3.73 Å
S ×8 at 0.3399 0.0821 0.5428; neighbours 1 Sb at 2.32 Å, 5 Cs at 3.55–4.03 Å
Volume 281.6 Å³ per formula unit, formation energy -9.07 eV per formula unit

---

CuAs2
Space group Fm-3m (No. 225), 12 atoms in the conventional cell
Cell: a = 5.980 Å
Cu ×4 at 0.0000 0.5000 0.5000; neighbours 8 As at 2.59 Å
As ×8 at 0.2500 0.7500 0.7500; neighbours 4 Cu at 2.59 Å
Volume 53.5 Å³ per formula unit, formation energy 0.60 eV per formula unit
Same arrangement of atoms: Rb2S, NdO2, IrSi2, ErH2

---

ZnIn3Se6
Space group R3m (No. 160), 30 atoms in the conventional cell
Cell: a = 3.979 Å, c = 58.723 Å
Zn ×3 at 0.3333 0.6667 0.2703; neighbours 4 Se at 2.31–2.50 Å
In ×3 at 0.0000 0.0000 0.0040; neighbours 6 Se at 2.67–2.82 Å
In ×3 at 0.0000 0.0000 0.2103; neighbours 4 Se at 2.53–2.59 Å
In ×3 at 0.6667 0.3333 0.1177; neighbours 4 Se at 2.49–2.63 Å
Se ×3 at 0.0000 0.0000 0.2535; neighbours 3 Zn at 2.50 Å, 1 In at 2.53 Å
Se ×3 at 0.6667 0.3333 0.0754; neighbours 1 In at 2.49 Å
Se ×3 at 0.3333 0.6667 0.3096; neighbours 1 Zn at 2.31 Å, 3 In at 2.82 Å
Se ×3 at 0.3333 0.6667 0.0272; neighbours 3 In at 2.67 Å
Se ×3 at 0.6667 0.3333 0.1898; neighbours 3 In at 2.59 Å
Se ×3 at 0.0000 0.0000 0.1397; neighbours 3 In at 2.63 Å
Volume 268.4 Å³ per formula unit, formation energy -5.14 eV per formula unit